Relaxed crystal structures (computed, from a machine-learned potential, ±5 kJ/mol per atom)

TmBr2
Space group Pbca (No. 61), 24 atoms in the conventional cell
Cell: a = 7.054 Å, b = 13.712 Å, c = 7.317 Å
Tm ×8 at 0.7270 0.6110 0.5485; neighbours 7 Br at 2.91–3.05 Å
Br ×8 at 0.8460 0.7040 0.8905; neighbours 3 Tm at 2.91–3.01 Å
Br ×8 at 0.5041 0.9679 0.7336; neighbours 4 Tm at 2.99–3.05 Å
Volume 88.5 Å³ per formula unit, formation energy -600 kJ/mol

---

SrSm2S4
Space group I-42d (No. 122), 28 atoms in the conventional cell
Cell: a = 8.538 Å, c = 8.506 Å
Sr ×4 at 0.0000 0.0000 0.5000; neighbours 8 S at 2.91–3.09 Å
Sm ×8 at 0.1271 0.2500 0.1250; neighbours 8 S at 2.79–3.06 Å
S ×16 at 0.9245 0.8273 0.8103; neighbours 4 Sm at 2.79–3.06 Å, 2 Sr at 2.91–3.09 Å
Volume 155.0 Å³ per formula unit, formation energy -1628 kJ/mol

---

K3NaP2O6F2
Space group P-3m1 (No. 164), 14 atoms in the conventional cell
Cell: a = 5.701 Å, c = 7.298 Å
K ×2 at 0.3333 0.6667 0.8321; neighbours 1 F at 2.58 Å, 9 O at 2.87–3.10 Å
K ×1 at 0.0000 0.0000 0.5000; neighbours 6 O at 2.81 Å, 6 F at 3.30 Å
Na ×1 at 0.0000 0.0000 0.0000; neighbours 6 O at 2.38 Å
P ×2 at 0.6667 0.3333 0.7427; neighbours 3 O at 1.50 Å, 1 F at 1.61 Å
O ×6 at 0.8145 0.6290 0.7924; neighbours 1 P at 1.50 Å, 1 Na at 2.38 Å, 4 K at 2.81–3.10 Å
F ×2 at 0.6667 0.3333 0.5216; neighbours 1 P at 1.61 Å, 4 K at 2.58–3.30 Å
Volume 205.4 Å³ per formula unit, formation energy -3647 kJ/mol

---

SrAu5
Space group P6/mmm (No. 191), 6 atoms in the conventional cell
Cell: a = 5.593 Å, c = 4.550 Å
Sr ×1 at 0.0000 0.0000 0.0000; neighbours 18 Au at 3.23–3.61 Å, 2 Sr at 4.55 Å
Au ×2 at 0.6667 0.3333 0.0000; neighbours 9 Au at 2.79–3.23 Å, 3 Sr at 3.23 Å
Au ×3 at 0.5000 0.0000 0.5000; neighbours 8 Au at 2.79 Å, 4 Sr at 3.61 Å
Volume 123.3 Å³ per formula unit, formation energy -223 kJ/mol

---

NaGaHfP2SO12
Space group Cc (No. 9), 72 atoms in the conventional cell
Cell: a = 14.883 Å, b = 8.599 Å, c = 8.988 Å, β = 125.02 °
Na ×4 at 0.7422 0.7703 0.5112; neighbours 6 O at 2.31–2.80 Å
Hf ×4 at 0.1081 0.2510 0.0702; neighbours 6 O at 2.00–2.07 Å
Ga ×4 at 0.9009 0.7683 0.9379; neighbours 6 O at 1.87–2.15 Å
P ×4 at 0.9931 0.9571 0.7445; neighbours 4 O at 1.51–1.54 Å
P ×4 at 0.6477 0.8827 0.7494; neighbours 4 O at 1.52–1.54 Å
S ×4 at 0.3582 0.9084 0.7461; neighbours 4 O at 1.45–1.48 Å
O ×4 at 0.5580 0.5621 0.9115; neighbours 1 P at 1.53 Å, 1 Hf at 2.00 Å
O ×4 at 0.4555 0.8505 0.9180; neighbours 1 S at 1.47 Å, 1 Hf at 2.05 Å
O ×4 at 0.6489 0.8570 0.9189; neighbours 1 P at 1.53 Å, 1 Hf at 2.00 Å
O ×4 at 0.4265 0.4497 0.0706; neighbours 1 P at 1.51 Å, 1 Ga at 1.87 Å
O ×4 at 0.5421 0.1754 0.0784; neighbours 1 P at 1.52 Å, 1 Ga at 1.90 Å
O ×4 at 0.3571 0.1377 0.0903; neighbours 1 S at 1.45 Å, 1 Ga at 2.14 Å
O ×4 at 0.0772 0.1469 0.2438; neighbours 1 P at 1.54 Å, 1 Hf at 2.07 Å, 1 Na at 2.48 Å
O ×4 at 0.6592 0.9400 0.2395; neighbours 1 P at 1.54 Å, 1 Hf at 2.05 Å, 1 Na at 2.48 Å
O ×4 at 0.2656 0.1629 0.2411; neighbours 1 S at 1.48 Å, 1 Hf at 2.07 Å, 1 Na at 2.80 Å
O ×4 at 0.9137 0.8563 0.7565; neighbours 1 P at 1.52 Å, 1 Ga at 1.90 Å, 1 Na at 2.34 Å
O ×4 at 0.3517 0.0761 0.7530; neighbours 1 S at 1.45 Å, 1 Ga at 2.15 Å, 1 Na at 2.47 Å
O ×4 at 0.7444 0.8002 0.7691; neighbours 1 P at 1.52 Å, 1 Ga at 1.94 Å, 1 Na at 2.31 Å
Volume 235.5 Å³ per formula unit, formation energy -4422 kJ/mol

---

KGaPO4F
Space group Pna2_1 (No. 33), 64 atoms in the conventional cell
Cell: a = 12.648 Å, b = 6.270 Å, c = 10.411 Å
K ×4 at 0.1208 0.7253 0.8141; neighbours 2 F at 2.61–2.90 Å, 7 O at 2.64–3.49 Å
K ×4 at 0.6042 0.1932 0.0703; neighbours 2 F at 2.63–2.99 Å, 7 O at 2.66–3.01 Å
Ga ×4 at 0.8878 0.9953 0.0143; neighbours 4 O at 1.87–1.98 Å, 2 F at 1.95–1.97 Å
Ga ×4 at 0.7464 0.7520 0.2635; neighbours 4 O at 1.91–2.00 Å, 2 F at 1.93–1.96 Å
P ×4 at 0.8157 0.5003 0.0160; neighbours 4 O at 1.53–1.54 Å
P ×4 at 0.5003 0.3275 0.7649; neighbours 4 O at 1.53 Å
O ×4 at 0.7579 0.0407 0.6317; neighbours 1 P at 1.54 Å, 1 Ga at 1.91 Å, 2 K at 2.86–3.07 Å
O ×4 at 0.5964 0.8150 0.2454; neighbours 1 P at 1.53 Å, 1 Ga at 1.95 Å, 1 K at 2.99 Å
O ×4 at 0.5993 0.1895 0.7813; neighbours 1 P at 1.53 Å, 1 Ga at 2.00 Å, 2 K at 2.64–3.01 Å
O ×4 at 0.7417 0.4516 0.9022; neighbours 1 P at 1.54 Å, 1 Ga at 1.92 Å, 2 K at 2.70–2.95 Å
O ×4 at 0.8857 0.6928 0.9879; neighbours 1 P at 1.53 Å, 1 Ga at 1.92 Å, 1 K at 3.49 Å
O ×4 at 0.4893 0.4677 0.8851; neighbours 1 P at 1.54 Å, 1 Ga at 1.87 Å, 2 K at 2.65–2.97 Å
O ×4 at 0.8858 0.3070 0.0453; neighbours 1 P at 1.53 Å, 1 Ga at 1.98 Å, 2 K at 2.77–2.81 Å
O ×4 at 0.9861 0.9831 0.1523; neighbours 1 P at 1.53 Å, 1 Ga at 1.90 Å, 2 K at 2.66–2.83 Å
F ×4 at 0.7733 0.9794 0.1426; neighbours 2 Ga at 1.93–1.97 Å, 2 K at 2.63–2.90 Å
F ×4 at 0.7285 0.5281 0.3929; neighbours 2 Ga at 1.95 Å, 2 K at 2.61–2.99 Å
Volume 103.2 Å³ per formula unit, formation energy -2063 kJ/mol

---

Ta10Al6B
Space group P-31m (No. 162), 17 atoms in the conventional cell
Cell: a = 7.758 Å, c = 5.280 Å
Ta ×2 at 0.3333 0.6667 0.5000; neighbours 8 Ta at 2.64–3.31 Å, 6 Al at 2.70 Å
Ta ×2 at 0.6667 0.3333 0.0000; neighbours 8 Ta at 2.64–3.27 Å, 6 Al at 2.72 Å
Ta ×6 at 0.0000 0.7599 0.2418; neighbours 1 B at 2.31 Å, 5 Al at 2.71–2.94 Å, 10 Ta at 3.16–3.31 Å
Al ×6 at 0.0000 0.4003 0.2530; neighbours 9 Ta at 2.70–2.94 Å
B ×1 at 0.0000 0.0000 0.5000; neighbours 6 Ta at 2.31 Å
Volume 275.2 Å³ per formula unit, formation energy -580 kJ/mol

---

KHCO3
Space group C2/c (No. 15), 48 atoms in the conventional cell
Cell: a = 8.813 Å, b = 6.487 Å, c = 10.807 Å, β = 108.68 °
K ×8 at 0.8598 0.8430 0.3643; neighbours 10 O at 2.68–3.23 Å
H ×8 at 0.0156 0.4049 0.1461; neighbours 1 O at 1.00 Å
C ×8 at 0.2269 0.3174 0.0512; neighbours 2 O at 1.25–1.26 Å, 1 C at 1.56 Å
O ×8 at 0.9531 0.5051 0.1812; neighbours 1 H at 1.00 Å, 1 O at 1.45 Å, 3 K at 2.84–3.23 Å
O ×8 at 0.1131 0.2495 0.0868; neighbours 1 C at 1.26 Å, 3 K at 2.68–3.15 Å
O ×8 at 0.8043 0.9785 0.0910; neighbours 1 C at 1.25 Å, 4 K at 2.89–2.98 Å
Volume 73.2 Å³ per formula unit, formation energy -804 kJ/mol